## Crystal structure (calculated, from a machine-learned potential, ±0.7 kcal/mol per atom)

### Na6Sn2O7
Space group C2/c (No. 15), 60 atoms in the conventional cell
Cell: a = 8.664 Å, b = 8.774 Å, c = 12.102 Å, β = 106.46 °
Na ×8 at 0.4333 0.3575 0.9069; neighbours 5 O at 2.27–2.64 Å
Na ×8 at 0.2368 0.2289 0.6255; neighbours 4 O at 2.23–2.46 Å
Na ×4 at 0.5000 0.0000 0.0000; neighbours 6 O at 2.37–2.58 Å
Na ×4 at 0.5000 0.9587 0.7500; neighbours 4 O at 2.31–2.41 Å
Sn ×8 at 0.8388 0.1025 0.6309; neighbours 4 O at 1.93–2.00 Å
O ×8 at 0.4562 0.7755 0.5961; neighbours 1 Sn at 1.94 Å, 4 Na at 2.37–2.53 Å
O ×8 at 0.3456 0.1360 0.8125; neighbours 1 Sn at 1.93 Å, 4 Na at 2.27–2.58 Å
O ×8 at 0.7955 0.9446 0.5137; neighbours 1 Sn at 1.94 Å, 5 Na at 2.23–2.64 Å
O ×4 at 0.5000 0.4825 0.7500; neighbours 2 Sn at 2.00 Å, 2 Na at 2.40 Å
Volume 220.6 Å³ per formula unit, formation energy -618 kcal/mol

---

## Crystal structures (±5 kJ/mol per atom)

Na2LuC2O6F
Space group C2/c (No. 15), 96 atoms in the conventional cell
Cell: a = 17.245 Å, b = 6.016 Å, c = 11.163 Å, β = 92.94 °
Na ×8; neighbours 5 O at 2.23–2.54 Å, 1 F at 2.35 Å
Na ×8; neighbours 5 O at 2.30–2.68 Å
Lu ×8; neighbours 6 O at 2.19–2.37 Å, 2 F at 2.20–2.22 Å
C ×8; neighbours 3 O at 1.26–1.30 Å
C ×8; neighbours 3 O at 1.26–1.31 Å
O ×8; neighbours 1 C at 1.26 Å, 1 Lu at 2.19 Å, 1 Na at 2.46 Å
O ×8; neighbours 1 C at 1.28 Å, 1 Na at 2.37 Å, 1 Lu at 2.37 Å
O ×8; neighbours 1 C at 1.30 Å, 2 Lu at 2.34 Å, 1 Na at 2.54 Å
O ×8; neighbours 1 C at 1.29 Å, 2 Na at 2.30–2.68 Å, 1 Lu at 2.34 Å
O ×8; neighbours 1 C at 1.31 Å, 1 Lu at 2.27 Å, 2 Na at 2.45 Å
O ×8; neighbours 1 C at 1.26 Å, 3 Na at 2.23–2.41 Å
F ×8; neighbours 2 Lu at 2.20–2.22 Å, 1 Na at 2.35 Å
Volume 144.6 Å³ per formula unit, formation energy -2841 kJ/mol

SrAlSiN3
Space group P2_1 (No. 4), 12 atoms in the conventional cell
Cell: a = 5.676 Å, b = 5.149 Å, c = 5.713 Å, β = 119.43 °
Sr ×2; neighbours 10 N at 2.62–3.35 Å
Al ×2; neighbours 4 N at 1.85–1.92 Å
Si ×2; neighbours 4 N at 1.71–1.79 Å
N ×2; neighbours 1 Si at 1.71 Å, 1 Al at 1.85 Å, 4 Sr at 2.64–3.01 Å
N ×2; neighbours 1 Si at 1.74 Å, 2 Al at 1.86–1.88 Å, 3 Sr at 2.62–3.35 Å
N ×2; neighbours 2 Si at 1.77–1.79 Å, 1 Al at 1.92 Å, 3 Sr at 2.62–3.33 Å
Volume 72.7 Å³ per formula unit, formation energy -831 kJ/mol

Li4Fe2P3O12
Space group P-1 (No. 2), 42 atoms in the conventional cell
Cell: a = 8.213 Å, b = 8.307 Å, c = 8.988 Å, α = 90.78 °, β = 116.90 °, γ = 119.16 °
Li ×2; neighbours 4 O at 1.90–2.15 Å
Li ×2; neighbours 4 O at 1.92–2.05 Å
Li ×2; neighbours 4 O at 1.93–2.01 Å
Li ×2; neighbours 3 O at 1.95–2.01 Å
Fe ×2; neighbours 6 O at 2.03–2.18 Å
Fe ×2; neighbours 6 O at 1.91–2.11 Å
P ×2; neighbours 4 O at 1.52–1.55 Å
P ×2; neighbours 4 O at 1.52–1.55 Å
P ×2; neighbours 4 O at 1.51–1.56 Å
O ×2; neighbours 1 P at 1.55 Å, 2 Li at 1.94 Å, 1 Fe at 2.16 Å
O ×2; neighbours 1 P at 1.54 Å, 2 Li at 1.93–2.05 Å, 1 Fe at 2.16 Å
O ×2; neighbours 1 P at 1.55 Å, 2 Li at 1.93–2.15 Å, 1 Fe at 2.06 Å
O ×2; neighbours 1 P at 1.52 Å, 1 Li at 1.90 Å, 1 Fe at 2.10 Å
O ×2; neighbours 1 P at 1.54 Å, 1 Li at 1.93 Å, 1 Fe at 2.06 Å
O ×2; neighbours 1 P at 1.53 Å, 1 Li at 1.95 Å, 1 Fe at 2.03 Å
O ×2; neighbours 1 P at 1.54 Å, 1 Li at 1.94 Å, 1 Fe at 2.05 Å
O ×2; neighbours 1 P at 1.54 Å, 2 Li at 1.98–1.99 Å, 1 Fe at 2.18 Å
O ×2; neighbours 1 P at 1.52 Å, 1 Li at 1.92 Å, 1 Fe at 2.03 Å
O ×2; neighbours 1 P at 1.51 Å, 1 Fe at 1.91 Å
O ×2; neighbours 1 P at 1.56 Å, 2 Li at 2.01 Å, 1 Fe at 2.11 Å
O ×2; neighbours 1 P at 1.52 Å, 1 Fe at 1.94 Å
Volume 227.7 Å³ per formula unit, formation energy -4930 kJ/mol

Zr2TcRu
Space group Fm-3m (No. 225), 16 atoms in the conventional cell
Cell: a = 6.502 Å
Zr ×8; neighbours 4 Tc at 2.82 Å, 4 Ru at 2.82 Å, 6 Zr at 3.25 Å
Tc ×4; neighbours 8 Zr at 2.82 Å, 6 Ru at 3.25 Å
Ru ×4; neighbours 8 Zr at 2.82 Å, 6 Tc at 3.25 Å
Volume 68.7 Å³ per formula unit, formation energy -218 kJ/mol
Same arrangement of atoms: V2MnFe, Ti2VOs, HfCo2In, Dy2RhCu

CeAu2Al2
Space group P4/nmm (No. 129), 10 atoms in the conventional cell
Cell: a = 4.391 Å, c = 10.349 Å
Ce ×2; neighbours 9 Al at 3.34–3.93 Å, 9 Au at 3.35–3.93 Å, 4 Ce at 4.39 Å
Al ×2; neighbours 4 Au at 2.57 Å, 4 Ce at 3.40 Å
Al ×2; neighbours 5 Au at 2.49–2.57 Å, 5 Ce at 3.34–3.93 Å
Au ×2; neighbours 4 Al at 2.57 Å, 4 Au at 3.10 Å, 4 Ce at 3.39 Å
Au ×2; neighbours 5 Al at 2.49–2.57 Å, 5 Ce at 3.35–3.93 Å
Volume 99.7 Å³ per formula unit, formation energy -372 kJ/mol
Same arrangement of atoms: TbPt2Ge2, ThNi2P2, NdAu2Al2, ThCo2P2

OsTaSe4
Space group Cm (No. 8), 12 atoms in the conventional cell
Cell: a = 5.465 Å, b = 3.154 Å, c = 14.705 Å, β = 90.16 °
Ta ×2; neighbours 6 Se at 2.55 Å
Os ×2; neighbours 2 Se at 2.34 Å
Se ×2; neighbours 1 Os at 2.34 Å
Se ×2; neighbours 3 Ta at 2.55 Å
Se ×2; neighbours 3 Ta at 2.55 Å
Se ×2; neighbours 1 Os at 2.34 Å
Volume 126.7 Å³ per formula unit, formation energy 24 kJ/mol

Tb3Si
Space group P6_3/mmc (No. 194), 8 atoms in the conventional cell
Cell: a = 6.596 Å, c = 5.186 Å
Tb ×6; neighbours 14 Tb at 3.12–4.78 Å, 4 Si at 3.16–3.30 Å
Si ×2; neighbours 12 Tb at 3.16–3.30 Å
Volume 97.7 Å³ per formula unit, formation energy -117 kJ/mol

YCo2Ge2
Space group I4/mmm (No. 139), 10 atoms in the conventional cell
Cell: a = 3.939 Å, c = 10.109 Å
Y ×2; neighbours 10 Ge at 3.06–3.78 Å, 8 Co at 3.20 Å, 4 Y at 3.94 Å
Co ×4; neighbours 4 Ge at 2.33 Å, 4 Co at 2.79 Å, 4 Y at 3.20 Å
Ge ×4; neighbours 4 Co at 2.33 Å, 1 Ge at 2.55 Å, 5 Y at 3.06–3.78 Å
Volume 78.4 Å³ per formula unit, formation energy -336 kJ/mol
Same arrangement of atoms: EuCu2Si2, LaCo2As2, SmFe2Si2, YbNi2Ge2